Relaxed crystal structures (calculated, machine-learned potential, ±1.2 kcal/mol per atom)

### Sr2DyBiO6
Space group Fm-3m (No. 225), 40 atoms in the conventional cell
Cell: a = 8.458 Å
Sr ×8; neighbours 12 O at 2.99 Å
Dy ×4; neighbours 6 O at 2.18 Å
Bi ×4; neighbours 6 O at 2.05 Å
O ×24; neighbours 1 Bi at 2.05 Å, 1 Dy at 2.18 Å, 4 Sr at 2.99 Å
Volume 151.2 Å³ per formula unit, formation energy −605 kcal/mol
Same arrangement of atoms: Ba2YbRuO6, TlBa2SbO6, Rb2CoHgF6, K2LiNdI6

---

### Sr2DyBiO6
Space group Pn-3 (No. 201), 40 atoms in the conventional cell
Cell: a = 8.399 Å
Sr ×2; neighbours 12 O at 2.96 Å
Sr ×6; neighbours 8 O at 2.52–3.05 Å
Dy ×4; neighbours 6 O at 2.22 Å
Bi ×4; neighbours 6 O at 2.08 Å
O ×24; neighbours 1 Bi at 2.08 Å, 1 Dy at 2.22 Å, 3 Sr at 2.52–3.05 Å
Volume 148.1 Å³ per formula unit, formation energy −619 kcal/mol
Same arrangement of atoms: Sr2NdNbO6, Sr2LaBiO6, Sr2SmNbO6, Sr2NdBiO6

---

### Dy5Pt2Bi
Space group I4/mcm (No. 140), 32 atoms in the conventional cell
Cell: a = 7.783 Å, c = 13.364 Å
Dy ×4; neighbours 4 Pt at 3.01 Å, 2 Bi at 3.34 Å, 8 Dy at 3.46 Å
Dy ×16; neighbours 3 Pt at 2.91–2.94 Å, 2 Bi at 3.31 Å, 11 Dy at 3.44–4.16 Å
Bi ×4; neighbours 10 Dy at 3.31–3.34 Å
Pt ×8; neighbours 8 Dy at 2.91–3.01 Å, 1 Pt at 3.04 Å
Volume 202.4 Å³ per formula unit, formation energy −182 kcal/mol
Same arrangement of atoms: Dy5Au2Sb, Tb5Pt2Bi, Ho5Pd2Bi, Tb5Ni2Sb

---

### ErBi3
Space group P6_3/mmc (No. 194), 8 atoms in the conventional cell
Cell: a = 6.731 Å, c = 5.889 Å
Er ×2; neighbours 12 Bi at 3.37–3.48 Å
Bi ×6; neighbours 8 Bi at 3.22–3.57 Å, 4 Er at 3.37–3.48 Å
Volume 115.5 Å³ per formula unit, formation energy −36 kcal/mol
Same arrangement of atoms: KBa3, CdSn3, Rb3Er, Na3Tl

---

### ErBi3
Space group Pm-3m (No. 221), 4 atoms in the conventional cell
Cell: a = 4.862 Å
Er ×1; neighbours 12 Bi at 3.44 Å
Bi ×3; neighbours 8 Bi at 3.44 Å, 4 Er at 3.44 Å
Volume 115.0 Å³ per formula unit, formation energy −35 kcal/mol
Same arrangement of atoms: Mg3Cd, Sc3Hg, Sc3In, AuTl3

---

### Ho3Er9Mn2Bi4
Space group Pm (No. 6), 18 atoms in the conventional cell
Cell: a = 8.143 Å, b = 4.193 Å, c = 14.118 Å, β = 90.03 °
Ho ×1; neighbours 2 Mn at 2.85 Å, 2 Bi at 3.18 Å, 3 Ho at 3.35–4.19 Å, 7 Er at 3.35–3.66 Å
Ho ×1; neighbours 2 Mn at 2.85 Å, 2 Bi at 3.18 Å, 8 Er at 3.34–3.67 Å, 2 Ho at 4.19 Å
Ho ×1; neighbours 2 Mn at 2.85 Å, 2 Bi at 3.18 Å, 3 Ho at 3.35–4.19 Å, 7 Er at 3.35–3.66 Å
Er ×1; neighbours 2 Mn at 2.85 Å, 2 Bi at 3.18 Å, 9 Er at 3.34–4.19 Å, 1 Ho at 3.34 Å
Er ×1; neighbours 2 Mn at 2.85 Å, 2 Bi at 3.18 Å, 9 Er at 3.34–4.19 Å, 1 Ho at 3.34 Å
Er ×1; neighbours 2 Mn at 2.85 Å, 2 Bi at 3.18 Å, 2 Ho at 3.35 Å, 8 Er at 3.50–4.19 Å
Er ×1; neighbours 1 Mn at 3.21 Å, 4 Bi at 3.27 Å, 8 Er at 3.50–4.34 Å, 4 Ho at 3.50–3.66 Å
Er ×1; neighbours 1 Mn at 3.20 Å, 4 Bi at 3.27 Å, 10 Er at 3.49–4.34 Å, 2 Ho at 3.67 Å
Er ×1; neighbours 1 Mn at 3.22 Å, 4 Bi at 3.27 Å, 8 Er at 3.50–4.34 Å, 4 Ho at 3.50–3.66 Å
Er ×1; neighbours 1 Mn at 3.21 Å, 4 Bi at 3.26 Å, 10 Er at 3.50–4.34 Å, 2 Ho at 3.50 Å
Er ×1; neighbours 1 Mn at 3.23 Å, 4 Bi at 3.26 Å, 4 Ho at 3.50 Å, 8 Er at 3.66–4.34 Å
Er ×1; neighbours 1 Mn at 3.22 Å, 4 Bi at 3.26 Å, 10 Er at 3.50–4.34 Å, 2 Ho at 3.50 Å
Mn ×1; neighbours 7 Er at 2.85–3.22 Å, 2 Ho at 2.85 Å
Mn ×1; neighbours 5 Er at 2.85–3.23 Å, 4 Ho at 2.85 Å
Bi ×1; neighbours 7 Er at 3.18–3.27 Å, 2 Ho at 3.18 Å
Bi ×1; neighbours 8 Er at 3.18–3.27 Å, 1 Ho at 3.19 Å
Bi ×1; neighbours 7 Er at 3.18–3.27 Å, 2 Ho at 3.18 Å
Bi ×1; neighbours 8 Er at 3.18–3.27 Å, 1 Ho at 3.18 Å
Volume 482.1 Å³ per formula unit, formation energy −213 kcal/mol